Rb2KCrF6 polymorphs (calculated, ±6 kJ/mol)

a) Fm-3m, 167.9 Å³ per formula unit, relative energy 4.0 kJ/mol; a = 8.758 Å
   K: 6 F at 2.48 Å
   Rb: 12 F at 3.11 Å
   Cr: 6 F at 1.90 Å
   F: 1 Cr at 1.90 Å, 1 K at 2.48 Å, 4 Rb at 3.11 Å

b) I4/m, 164.0 Å³ per formula unit, relative energy 0.0 kJ/mol; a = 13.629 Å, c = 8.827 Å
   K: 6 to 7 F at 2.44–2.83 Å
   Rb: 11 to 12 F at 2.76–3.27 Å
   Cr: 6 F at 1.88–1.92 Å
   F: 1 Cr at 1.88–1.92 Å, 2 to 4 Rb at 2.76–3.27 Å, 1 to 2 K at 2.44–2.83 Å